Formation energy in kcal/mol of AXPb, P6_3mc (calculated, from a machine-learned potential, ±1.2 kcal/mol per atom)

| A \ X | Cu | Ag | Au |
| --- | --- | --- | --- |
| La |  | −44 | −56 |
| Ce | −41 | −43 | −55 |
| Pr |  | −43 | −55 |
| Nd |  | −42 | −55 |
| Sm | −41 | −41 | −54 |
| Tb | −40 | −39 |  |
| Dy | −40 | −38 |  |
| Ho | −40 | −37 |  |